# Co2MnO4 polymorphs (calculated, ±1.1 kcal/mol)

A) Fd-3m, 67.6 Å³ per formula unit, energy above the lowest 0.0 kcal/mol; a = 8.148 Å
   Mn: 4 O at 1.99 Å
   Co: 6 O at 1.91 Å
   O: 3 Co at 1.91 Å, 1 Mn at 1.99 Å

B) P1, 68.9 Å³ per formula unit, energy above the lowest 0.8 kcal/mol; a = 5.727 Å, b = 5.787 Å, c = 10.002 Å, α = 75.0 °, β = 73.5 °, γ = 61.2 °
   Mn: 4 to 6 O at 1.89–2.14 Å
   Co: 4 to 6 O at 1.89–1.99 Å
   O: 2 to 4 Co at 1.89–1.99 Å, 0 to 2 Mn at 1.89–2.14 Å

---

# Co2NiAl polymorphs (±3 kJ/mol)

1) I4/mmm, 45.5 Å³ per formula unit, energy above the lowest 0.0 kJ/mol
   Al: 4 Ni at 2.47 Å, 8 Co at 2.55 Å
   Co: 4 Co at 2.47 Å, 4 Al at 2.55 Å, 4 Ni at 2.55 Å
   Ni: 4 Al at 2.47 Å, 8 Co at 2.55 Å

2) Fm-3m, 44.9 Å³ per formula unit, energy above the lowest 10.5 kJ/mol
   Al: 8 Co at 2.44 Å, 6 Ni at 2.82 Å
   Co: 4 Al at 2.44 Å, 4 Ni at 2.44 Å, 6 Co at 2.82 Å
   Ni: 8 Co at 2.44 Å, 6 Al at 2.82 Å

---

# Co2NiO6 polymorphs (±7 meV/atom)

1) Cmce, 89.2 Å³ per formula unit, energy above the lowest 2 meV/atom; a = 8.410 Å, b = 4.835 Å, c = 8.772 Å
   Co (0.667, 0.500, 0.500): 6 O at 1.86 Å
   Ni (0.000, 0.500, 0.500): 6 O at 1.87 Å
   O (0.500, 0.166, 0.107): 1 Ni at 1.87 Å, 2 Co at 1.87 Å
   O (0.667, 0.167, 0.393): 2 Co at 1.86 Å, 1 Ni at 1.87 Å

2) C2/m, 88.4 Å³ per formula unit, energy above the lowest 0 meV/atom; a = 11.923 Å, b = 2.791 Å, c = 5.400 Å, β = 100.4 °
   Co (0.333, 0.000, 0.167): 6 O at 1.86 Å
   Ni (0.000, 0.000, 0.500): 6 O at 1.86 Å
   O (0.842, 0.000, 0.399): 1 Ni at 1.86 Å, 2 Co at 1.87 Å
   O (0.008, 0.500, 0.732): 2 Ni at 1.87 Å, 1 Co at 1.87 Å
   O (0.175, 0.000, 0.064): 3 Co at 1.86 Å

---

# Co2O3F polymorphs (±4 kJ/mol)

1) C2, 54.1 Å³ per formula unit, relative energy 0.0 kJ/mol; a = 8.310 Å, b = 6.256 Å, c = 6.652 Å, β = 110.1 °
   Co: 4 to 5 O at 1.80–1.88 Å, 1 to 2 F at 1.89–2.03 Å
   O: 3 Co at 1.80–1.88 Å
   F: 3 Co at 1.89–2.03 Å
2) Cmcm, 54.5 Å³ per formula unit, relative energy 9.1 kJ/mol; a = 5.990 Å, b = 6.257 Å, c = 5.822 Å
   Co: 4 to 5 O at 1.81–1.87 Å, 1 to 2 F at 1.89–2.00 Å
   O: 3 Co at 1.81–1.87 Å
   F: 3 Co at 1.89–2.00 Å
3) C2/m, 54.5 Å³ per formula unit, relative energy 6.1 kJ/mol; a = 11.970 Å, b = 5.819 Å, c = 6.263 Å, β = 90.1 °
   Co: 4 to 5 O at 1.81–1.87 Å, 1 to 2 F at 1.89–2.01 Å
   O: 3 Co at 1.81–1.87 Å
   F: 3 Co at 1.89–2.01 Å
4) Amm2, 54.1 Å³ per formula unit, relative energy 2.9 kJ/mol; a = 14.484 Å, b = 5.972 Å, c = 6.254 Å
   Co: 4 to 5 O at 1.79–1.88 Å, 1 to 2 F at 1.89–2.02 Å
   O: 3 Co at 1.79–1.88 Å
   F: 3 Co at 1.89–2.02 Å